Lowest-energy products of mixtures of solids, 0 K (calculated, machine-learned potential)

CoF2 + MnF2: no products of lower energy found
NbI5 + HgI2: no products of lower energy found
3 AgI + Lu → 3 Ag + LuI3   -371 ± 13 kJ/mol